Lowest-energy products of mixtures of solids, 0 K (calculated, machine-learned potential)

3 Tb2O3 + 5 Al2O3 ⟶ 2 Tb3Al5O12   -2.21 ± 0.7 eV
SnTe + As2Te3: no products of lower energy found

* * *

Tb2O3 + Mo: no products of lower energy found

BBr3 + AlBr3: no products of lower energy found

Zr3N4 + AcN: no products of lower energy found

3 UCl6 + 2 Tc = 2 TcCl3 + 3 UCl4
Formation energies (eV): UCl6 -11.32; Tc 0.00; TcCl3 -3.22; UCl4 -10.70.
ΔE = 2×(-3.22) + 3×(-10.70) − 3×(-11.32) − 2×(0.00) = -4.58 ± 0.5 eV

PmCl3 + Mn: no products of lower energy found

Fe2O3 + GeO2: no products of lower energy found